Median bond lengths in relaxed crystals (calculated)

bond,neighbours,"average length, median (Å)","average length, middle 80% (Å)",crystals,example
Ho–Cl,6,2.61,2.60–2.64,14,Rb3HoCl6
Ho–Cl,7,2.71,2.66–2.85,7,RbHo2Cl7

* * *

| bond | neighbours | average length, median (Å) | average length, middle 80% (Å) | crystals | example |
| --- | --- | --- | --- | --- | --- |
| Ir(V)–N | 4 | 1.91 | 1.90–1.96 | 12 | LiIrN2 |

* * *

| bond | neighbours | average length, median (Å) | average length, middle 80% (Å) | crystals | example |
| --- | --- | --- | --- | --- | --- |
| Ir–N | 2 | 1.78 | 1.78–1.84 | 4 | Na2IrN2 |
| Ir–N | 3 | 1.88 | 1.83–1.97 | 13 | Ca3Ir3N5 |
| Ir–N | 4 | 1.96 | 1.90–2.00 | 30 | CsIrN2 |
| Ir–N | 6 | 2.06 | 2.02–2.12 | 7 | Na2IrN2 |

* * *

bond: Ir(IV)–O, Ir(IV)–O
neighbours: 4, 6
average length, median (Å): 1.91, 2.02
average length, middle 80% (Å): 1.91–1.92, 1.98–2.04
crystals: 7, 39
example: K3LiIrO4, MgLa2IrO6

* * *

bond: La(III)–Cl, La(III)–Cl, La(III)–Cl, La(III)–Cl
neighbours: 6, 7, 8, 9
average length, median (Å): 2.74, 2.85, 2.92, 2.94
average length, middle 80% (Å): 2.73–2.77, 2.83–2.88, 2.88–2.95, 2.92–2.97
crystals: 17, 14, 22, 7
example: Na2LiLaCl6, Ba2LaCl7, Ba3LaCl9, Sr9La5Cl33

* * *

bond: Ba(II)–Cl, Ba(II)–Cl, Ba(II)–Cl, Ba(II)–Cl
neighbours: 6, 8, 9, 10
average length, median (Å): 3.12, 3.16, 3.21, 3.30
average length, middle 80% (Å): 3.09–3.13, 3.12–3.22, 3.19–3.33, 3.27–3.33
crystals: 4, 17, 9, 5
example: Ba6YCl15, BaCl2, Ba3Y2Cl12, BaYCl5